Crystal structures (calculated, from a machine-learned potential, ±5 kJ/mol per atom)

### ScRh18Zn10B8
Space group P4/mbm (No. 127), 74 atoms in the conventional cell
Cell: a = 17.712 Å, c = 2.876 Å
Sc ×2 at 0.0000 0.0000 0.0000; neighbours 8 Rh at 2.63 Å, 2 Sc at 2.88 Å, 4 Zn at 3.37 Å
Zn ×4 at 0.5512 0.0512 0.0000; neighbours 2 B at 2.56 Å, 4 Zn at 2.56–2.91 Å, 8 Rh at 2.63–2.78 Å
Zn ×8 at 0.0321 0.1874 0.0000; neighbours 10 Rh at 2.73–2.88 Å, 2 Zn at 2.88 Å, 1 Sc at 3.37 Å
Zn ×4 at 0.2108 0.7108 0.0000; neighbours 2 B at 2.56 Å, 8 Rh at 2.64–2.69 Å, 2 Zn at 2.88 Å
Zn ×4 at 0.6672 0.1672 0.0000; neighbours 8 Rh at 2.56 Å, 3 Zn at 2.88–2.91 Å
B ×8 at 0.3358 0.0389 0.0000; neighbours 6 Rh at 2.11–2.20 Å, 1 Zn at 2.56 Å
B ×8 at 0.1714 0.1272 0.0000; neighbours 6 Rh at 2.10–2.21 Å, 1 Zn at 2.56 Å
Rh ×8 at 0.2584 0.0896 0.5000; neighbours 4 B at 2.18–2.21 Å, 4 Zn at 2.64–2.88 Å, 6 Rh at 2.70–2.88 Å
Rh ×8 at 0.0474 0.3247 0.5000; neighbours 2 B at 2.11 Å, 6 Zn at 2.57–2.84 Å, 6 Rh at 2.70–3.20 Å
Rh ×8 at 0.1608 0.2133 0.5000; neighbours 2 B at 2.10 Å, 6 Zn at 2.56–2.73 Å, 6 Rh at 2.74–3.15 Å
Rh ×8 at 0.1035 0.0695 0.5000; neighbours 2 B at 2.13 Å, 2 Sc at 2.63 Å, 4 Zn at 2.74–2.83 Å, 6 Rh at 2.74–3.12 Å
Rh ×4 at 0.0801 0.5801 0.5000; neighbours 4 B at 2.20 Å, 4 Zn at 2.78 Å, 6 Rh at 2.82–2.88 Å
Volume 451.1 Å³ per formula unit, formation energy -1651 kJ/mol

### V2O5
Space group P1 (No. 1), 105 atoms in the conventional cell
Cell: a = 11.195 Å, b = 11.503 Å, c = 12.546 Å, α = 91.51 °, β = 98.01 °, γ = 94.76 °
V: neighbours 4 to 6 O at 1.57–2.71 Å, 0 to 1 V at 2.69–2.81 Å
O: neighbours 1 to 3 V at 1.57–2.71 Å, 0 to 1 O at 1.45 Å
Volume 106.2 Å³ per formula unit, formation energy -1477 kJ/mol

### MnFe2Si
Space group Fm-3m (No. 225), 16 atoms in the conventional cell
Cell: a = 5.614 Å
Mn ×4 at 0.5000 0.0000 0.0000; neighbours 8 Fe at 2.43 Å, 6 Si at 2.81 Å
Fe ×8 at 0.2500 0.7500 0.2500; neighbours 4 Mn at 2.43 Å, 4 Si at 2.43 Å, 6 Fe at 2.81 Å
Si ×4 at 0.5000 0.5000 0.0000; neighbours 8 Fe at 2.43 Å, 6 Mn at 2.81 Å
Volume 44.2 Å³ per formula unit, formation energy -97 kJ/mol
Same arrangement of atoms: ZrRh2In, Er2PdPt, LiCu2Ga, HfRu2Sn

---

LiScRh2 polymorphs (±7 meV/atom)

A) Fm-3m, 57.2 Å³ per formula unit, energy above the lowest 0 meV/atom; a = 6.116 Å
   Li (0.000, 0.000, 0.000): 8 Rh at 2.65 Å, 6 Sc at 3.06 Å
   Sc (0.000, 0.000, 0.500): 8 Rh at 2.65 Å, 6 Li at 3.06 Å
   Rh (0.250, 0.750, 0.250): 4 Li at 2.65 Å, 4 Sc at 2.65 Å, 6 Rh at 3.06 Å

B) P4/mmm, 57.5 Å³ per formula unit, energy above the lowest 42 meV/atom; a = 4.259 Å, c = 3.173 Å
   Li (0.000, 0.000, 0.000): 8 Rh at 2.66 Å, 4 Sc at 3.01 Å, 2 Li at 3.17 Å
   Sc (0.500, 0.500, 0.000): 8 Rh at 2.66 Å, 4 Li at 3.01 Å, 2 Sc at 3.17 Å
   Rh (0.000, 0.500, 0.500): 4 Sc at 2.66 Å, 4 Li at 2.66 Å, 6 Rh at 3.01–3.17 Å